# Hf3Pt polymorphs (calculated, from a machine-learned potential, ±0.6 kcal/mol)

1) P6_3/m, 79.9 Å³ per formula unit, energy above the lowest 0.0 kcal/mol; a = 6.054 Å, c = 5.030 Å
   Hf (0.345, 0.116, 0.750): 4 Pt at 2.69–3.37 Å, 10 Hf at 2.98–3.80 Å
   Pt (0.667, 0.333, 0.250): 12 Hf at 2.69–3.37 Å

2) Pm-3m, 77.8 Å³ per formula unit, energy above the lowest 3.5 kcal/mol; a = 4.268 Å
   Hf (0.000, 0.500, 0.500): 14 Hf at 3.02–4.27 Å, 4 Pt at 3.02 Å
   Pt (0.000, 0.000, 0.000): 12 Hf at 3.02 Å

* * *

# Hf5Ir3 polymorphs (±1.2 kcal/mol)

1) P6_122, 150.1 Å³ per formula unit, energy above the lowest 0.0 kcal/mol
   Hf: 5 Ir at 2.70–3.61 Å, 10 Hf at 3.14–3.50 Å
   Hf: 6 Ir at 2.76–2.90 Å, 9 Hf at 2.90–3.82 Å
   Hf: 6 Ir at 2.70–2.94 Å, 9 Hf at 2.90–3.82 Å
   Hf: 5 Ir at 2.71–2.87 Å, 10 Hf at 3.22–3.81 Å
   Ir: 9 Hf at 2.70–3.61 Å, 1 Ir at 2.93 Å
   Ir: 9 Hf at 2.70–2.97 Å, 2 Ir at 2.93 Å
2) P6_3/mcm, 148.6 Å³ per formula unit, energy above the lowest 0.5 kcal/mol
   Hf: 8 Hf at 2.74–3.36 Å, 6 Ir at 2.78 Å
   Hf: 5 Ir at 2.76–3.02 Å, 10 Hf at 3.30–3.36 Å
   Ir: 9 Hf at 2.76–3.02 Å, 2 Ir at 3.16 Å

* * *

# Hf9Re4S polymorphs (±9 kJ/mol)

1) Cmcm, 268.1 Å³ per formula unit, energy above the lowest 0.0 kJ/mol
   Hf: 1 S at 2.72 Å, 4 Re at 2.90–3.01 Å
   Hf: 1 S at 2.60 Å, 4 Re at 2.86–3.01 Å, 1 Hf at 3.02 Å
   Hf: 1 S at 2.82 Å, 2 Re at 2.91 Å
   Hf: 2 Re at 2.84 Å, 1 S at 3.30 Å
   Re: 4 Re at 2.67–2.81 Å, 8 Hf at 2.85–3.01 Å
   Re: 4 Re at 2.68–2.84 Å, 8 Hf at 2.84–3.01 Å
   Re: 6 Re at 2.67 Å, 6 Hf at 2.92 Å
   S: 9 Hf at 2.60–3.30 Å

2) P6_3/mmc, 268.2 Å³ per formula unit, energy above the lowest 1.6 kJ/mol
   Hf: 1 S at 2.64 Å, 4 Re at 2.87–3.01 Å
   Hf: 2 Re at 2.87 Å, 1 S at 3.13 Å
   Re: 4 Re at 2.67–2.81 Å, 8 Hf at 2.87–3.01 Å
   Re: 6 Re at 2.67 Å, 6 Hf at 2.92 Å
   S: 9 Hf at 2.64–3.13 Å

* * *

# HfAl3 polymorphs (±0.6 kcal/mol)

1) I4/mmm, 67.5 Å³ per formula unit, energy above the lowest 0.0 kcal/mol; a = 3.974 Å, c = 17.094 Å
   Hf (0.500, 0.500, 0.619): 12 Al at 2.81–2.99 Å, 5 Hf at 3.97–4.08 Å
   Al (0.500, 0.500, 0.875): 4 Hf at 2.81 Å, 8 Al at 2.91 Å
   Al (0.500, 0.000, 0.500): 8 Al at 2.81–2.91 Å, 4 Hf at 2.85 Å
   Al (0.500, 0.000, 0.750): 8 Al at 2.81–2.92 Å, 4 Hf at 2.99 Å
2) Pm-3m, 67.1 Å³ per formula unit, energy above the lowest 3.1 kcal/mol; a = 4.063 Å
   Hf (0.000, 0.000, 0.000): 12 Al at 2.87 Å, 6 Hf at 4.06 Å
   Al (0.500, 0.500, 0.000): 8 Al at 2.87 Å, 4 Hf at 2.87 Å
3) I4/mmm, 68.2 Å³ per formula unit, energy above the lowest 1.1 kcal/mol; a = 3.921 Å, c = 8.870 Å
   Hf (0.000, 0.000, 0.000): 12 Al at 2.77–2.96 Å, 4 Hf at 3.92 Å
   Al (0.000, 0.000, 0.500): 4 Hf at 2.77 Å, 8 Al at 2.96 Å
   Al (0.500, 0.000, 0.750): 8 Al at 2.77–2.96 Å, 4 Hf at 2.96 Å